Median bond lengths in relaxed crystals (computed)

| bond | neighbours | average length, median (Å) | average length, middle 80% (Å) | crystals | example |
| --- | --- | --- | --- | --- | --- |
| Pb(IV)–F | 6 | 2.04 | 2.03–2.05 | 7 | ZnPbF6 |

bond: Pd(II)–S
neighbours: 4
average length, median (Å): 2.35
average length, middle 80% (Å): 2.33–2.37
crystals: 8
example: Rb2Pd3S4

| bond | neighbours | average length, median (Å) | average length, middle 80% (Å) | crystals | example |
| --- | --- | --- | --- | --- | --- |
| Pt(II)–S | 4 | 2.35 | 2.31–2.37 | 9 | Rb2Pt3S4 |

| bond | neighbours | average length, median (Å) | average length, middle 80% (Å) | crystals | example |
| --- | --- | --- | --- | --- | --- |
| Re(VII)–N | 4 | 1.82 | 1.81–1.83 | 6 | LiBa2ReN4 |

bond,neighbours,"average length, median (Å)","average length, middle 80% (Å)",crystals,example
Re(IV)–O,6,2.01,1.96–2.06,5,Li2ReO3

bond      neighbours  average length, median (Å)  average length, middle 80% (Å)  crystals  example
Rh(IV)–F  6           1.90                        1.90–1.91                       10        SrRhF6